Crystal structure (computed, ±0.7 kcal/mol per atom)

WCl2O2
Space group Pmc2_1 (No. 26), 10 atoms in the conventional cell
Cell: a = 7.845 Å, b = 3.883 Å, c = 7.688 Å
W ×2 at 0.0000 0.4431 0.4910
Cl ×4 at 0.7144 0.5266 0.4498
O ×2 at 0.0000 0.9966 0.4704
O ×2 at 0.0000 0.4918 0.7171
Volume 117.1 Å³ per formula unit, formation energy -191 kcal/mol


Crystal structures

### ZrW2ClO10
Space group Cc (No. 9), 112 atoms in the conventional cell
Cell: a = 16.976 Å, b = 11.352 Å, c = 12.186 Å, β = 133.79 °
Zr ×4 at 0.4957 0.9986 0.2440; neighbours 7 O at 2.06–2.20 Å, 2 Cl at 3.36–3.46 Å
Zr ×4 at 0.9838 0.0034 0.4670; neighbours 6 O at 2.04–2.26 Å
W ×4 at 0.9761 0.6695 0.4602; neighbours 6 O at 1.70–2.54 Å
W ×4 at 0.5117 0.1604 0.0021; neighbours 6 O at 1.70–2.53 Å
W ×4 at 0.8025 0.0606 0.5449; neighbours 4 O at 1.70–1.83 Å
W ×4 at 0.6900 0.4443 0.9308; neighbours 5 O at 1.69–2.03 Å
Cl ×4 at 0.9338 0.7890 0.6950; neighbours 1 O at 1.67 Å, 1 Zr at 3.36 Å
Cl ×4 at 0.5434 0.7012 0.7893; neighbours 1 O at 1.67 Å, 1 Zr at 3.46 Å
O ×4 at 0.4991 0.0028 0.4225; neighbours 2 W at 2.03 Å, 1 Zr at 2.14 Å
O ×4 at 0.5859 0.5161 0.7197; neighbours 1 O at 1.51 Å, 1 W at 2.03 Å, 1 Zr at 2.26 Å
O ×4 at 0.1810 0.6455 0.6794; neighbours 1 W at 2.54 Å
O ×4 at 0.8100 0.6590 0.7624; neighbours 1 W at 2.53 Å
O ×4 at 0.2914 0.7097 0.5230; neighbours 1 W at 1.70 Å
O ×4 at 0.1872 0.7982 0.8994; neighbours 1 W at 1.69 Å
O ×4 at 0.4563 0.1065 0.0756; neighbours 1 W at 1.80 Å, 1 Zr at 2.06 Å
O ×4 at 0.0140 0.6146 0.6294; neighbours 1 W at 1.79 Å, 1 Zr at 2.07 Å
O ×4 at 0.8660 0.9747 0.2382; neighbours 1 W at 1.83 Å, 1 Zr at 2.04 Å
O ×4 at 0.6054 0.5280 0.4706; neighbours 1 W at 1.83 Å, 1 Zr at 2.05 Å
O ×4 at 0.3288 0.9749 0.1057; neighbours 1 W at 1.81 Å, 1 Zr at 2.08 Å
O ×4 at 0.1667 0.4974 0.9123; neighbours 1 W at 1.79 Å, 1 Zr at 2.10 Å
O ×4 at 0.0135 0.8243 0.5049; neighbours 1 W at 1.82 Å, 1 Zr at 2.07 Å
O ×4 at 0.4739 0.6848 0.4694; neighbours 1 W at 1.82 Å, 1 Zr at 2.07 Å
O ×4 at 0.5157 0.1760 0.3335; neighbours 1 Cl at 1.67 Å, 1 W at 2.07 Å, 1 Zr at 2.20 Å
O ×4 at 0.9992 0.6786 0.8202; neighbours 1 Cl at 1.67 Å, 1 W at 2.09 Å, 1 Zr at 2.20 Å
O ×4 at 0.8766 0.0003 0.5009; neighbours 1 W at 1.81 Å, 1 Zr at 2.13 Å
O ×4 at 0.7054 0.5318 0.8098; neighbours 1 O at 1.51 Å, 1 W at 1.94 Å
O ×4 at 0.8376 0.6729 0.3275; neighbours 1 W at 1.70 Å
O ×4 at 0.6490 0.1603 0.1547; neighbours 1 W at 1.70 Å
Volume 211.9 Å³ per formula unit, formation energy −571 kcal/mol

---

### Y2Cl2O
Space group P-4m2 (No. 115), 5 atoms in the conventional cell
Cell: a = 3.740 Å, c = 6.803 Å
Y ×2 at 0.5000 0.0000 0.1749; neighbours 2 O at 2.22 Å, 5 Cl at 2.94–3.15 Å
Cl ×2 at 0.5000 0.0000 0.6374; neighbours 5 Y at 2.94–3.15 Å
O ×1 at 0.0000 0.0000 0.0000; neighbours 4 Y at 2.22 Å
Volume 95.2 Å³ per formula unit, formation energy −323 kcal/mol